## LiMg6BO7 polymorphs (computed, from a machine-learned potential, ±2 kcal/mol)

1) Cm, 147.9 Å³ per formula unit, energy above the lowest 0.0 kcal/mol
   Li: 6 O at 2.06–2.24 Å
   Mg: 4 to 6 O at 2.03–2.34 Å
   B: 3 O at 1.36–1.45 Å
   O: 2 to 6 Mg at 2.03–2.34 Å, 0 to 2 Li at 2.06–2.24 Å, 0 to 1 B at 1.36–1.45 Å

2) Cm, 144.5 Å³ per formula unit, energy above the lowest 16.9 kcal/mol
   Li: 4 O at 2.12–2.15 Å
   Mg: 4 to 6 O at 1.98–2.34 Å
   B: 4 O at 1.47–1.55 Å
   O: 0 to 1 B at 1.47–1.55 Å, 4 to 6 Mg at 1.98–2.34 Å, 0 to 2 Li at 2.12–2.15 Å

3) Cm, 150.7 Å³ per formula unit, energy above the lowest 2.9 kcal/mol
   Li: 5 O at 2.01–2.24 Å
   Mg: 4 to 6 O at 1.97–2.57 Å
   B: 3 O at 1.35–1.44 Å
   O: 0 to 2 Li at 2.01–2.24 Å, 2 to 6 Mg at 1.97–2.57 Å, 0 to 1 B at 1.35–1.44 Å